Crystal structures (computed, machine-learned potential, ±3 kJ/mol per atom)

NaSc2PS2O12
Space group Cc (No. 9), 216 atoms in the conventional cell
Cell: a = 15.089 Å, b = 8.711 Å, c = 22.379 Å, β = 90.01 °
Na ×4 at 0.4921 0.5196 0.4998; neighbours 6 O at 2.36–2.62 Å
Na ×4 at 0.1519 0.4988 0.8334; neighbours 6 O at 2.35–2.63 Å
Na ×4 at 0.3368 0.0206 0.1668; neighbours 6 O at 2.36–2.62 Å
Sc ×4 at 0.0005 0.9964 0.3539; neighbours 6 O at 1.99–2.14 Å
Sc ×4 at 0.4970 0.5091 0.6459; neighbours 6 O at 1.95–2.17 Å
Sc ×4 at 0.1670 0.5012 0.6873; neighbours 6 O at 1.98–2.13 Å
Sc ×4 at 0.1675 0.4995 0.9794; neighbours 6 O at 1.99–2.14 Å
Sc ×4 at 0.3370 0.0115 0.0207; neighbours 6 O at 1.96–2.18 Å
Sc ×4 at 0.3400 0.0002 0.3128; neighbours 6 O at 1.96–2.19 Å
P ×4 at 0.0011 0.7044 0.2503; neighbours 4 O at 1.52 Å
P ×4 at 0.3127 0.6456 0.5834; neighbours 4 O at 1.52 Å
P ×4 at 0.4825 0.1502 0.9168; neighbours 4 O at 1.53 Å
S ×4 at 0.3526 0.6468 0.2499; neighbours 4 O at 1.46 Å
S ×4 at 0.1473 0.1450 0.2498; neighbours 4 O at 1.46 Å
S ×4 at 0.1684 0.2044 0.5830; neighbours 4 O at 1.46 Å
S ×4 at 0.0196 0.6498 0.5837; neighbours 4 O at 1.46 Å
S ×4 at 0.3329 0.7077 0.9169; neighbours 4 O at 1.46 Å
S ×4 at 0.1868 0.1465 0.9163; neighbours 4 O at 1.46 Å
O ×4 at 0.0066 0.8037 0.3062; neighbours 1 P at 1.52 Å, 1 Sc at 1.99 Å
O ×4 at 0.3992 0.5944 0.3034; neighbours 1 S at 1.46 Å, 1 Sc at 2.08 Å
O ×4 at 0.0977 0.1061 0.3039; neighbours 1 S at 1.46 Å, 1 Sc at 2.08 Å
O ×4 at 0.4955 0.6950 0.6945; neighbours 1 P at 1.53 Å, 1 Sc at 1.95 Å
O ×4 at 0.1010 0.9060 0.6961; neighbours 1 S at 1.46 Å, 1 Sc at 2.13 Å
O ×4 at 0.4028 0.3889 0.6959; neighbours 1 S at 1.46 Å, 1 Sc at 2.09 Å
O ×4 at 0.1709 0.2997 0.6367; neighbours 1 S at 1.46 Å, 1 Sc at 2.09 Å
O ×4 at 0.0626 0.5918 0.6377; neighbours 1 S at 1.46 Å, 1 Sc at 2.08 Å
O ×4 at 0.2601 0.6034 0.6391; neighbours 1 P at 1.52 Å, 1 Sc at 1.98 Å
O ×4 at 0.1613 0.7014 0.0291; neighbours 1 S at 1.46 Å, 1 Sc at 2.08 Å
O ×4 at 0.2658 0.4111 0.0272; neighbours 1 P at 1.52 Å, 1 Sc at 1.99 Å
O ×4 at 0.0688 0.3946 0.0301; neighbours 1 S at 1.46 Å, 1 Sc at 2.08 Å
O ×4 at 0.3357 0.8050 0.9699; neighbours 1 S at 1.46 Å, 1 Sc at 2.13 Å
O ×4 at 0.2308 0.0927 0.9705; neighbours 1 S at 1.46 Å, 1 Sc at 2.08 Å
O ×4 at 0.4295 0.1112 0.9730; neighbours 1 P at 1.53 Å, 1 Sc at 1.96 Å
O ×4 at 0.3273 0.2010 0.3622; neighbours 1 S at 1.46 Å, 1 Sc at 2.08 Å
O ×4 at 0.4347 0.9111 0.3615; neighbours 1 P at 1.53 Å, 1 Sc at 1.96 Å
O ×4 at 0.2356 0.8983 0.3628; neighbours 1 S at 1.46 Å, 1 Sc at 2.13 Å
O ×4 at 0.4133 0.3877 0.4163; neighbours 1 S at 1.47 Å, 1 Sc at 2.14 Å, 1 Na at 2.50 Å
O ×4 at 0.4915 0.6753 0.4133; neighbours 1 P at 1.53 Å, 1 Sc at 2.05 Å, 1 Na at 2.36 Å
O ×4 at 0.0975 0.9209 0.4158; neighbours 1 S at 1.47 Å, 1 Sc at 2.12 Å, 1 Na at 2.61 Å
O ×4 at 0.0906 0.1028 0.5845; neighbours 1 S at 1.47 Å, 1 Sc at 2.13 Å, 1 Na at 2.51 Å
O ×4 at 0.0141 0.8175 0.5852; neighbours 1 S at 1.46 Å, 1 Sc at 2.17 Å, 1 Na at 2.62 Å
O ×4 at 0.4051 0.5724 0.5851; neighbours 1 P at 1.53 Å, 1 Sc at 2.02 Å, 1 Na at 2.36 Å
O ×4 at 0.0832 0.3982 0.7474; neighbours 1 P at 1.53 Å, 1 Sc at 2.05 Å, 1 Na at 2.35 Å
O ×4 at 0.1575 0.6870 0.7490; neighbours 1 S at 1.47 Å, 1 Sc at 2.13 Å, 1 Na at 2.50 Å
O ×4 at 0.2655 0.4281 0.7490; neighbours 1 S at 1.47 Å, 1 Sc at 2.13 Å, 1 Na at 2.62 Å
O ×4 at 0.2547 0.6075 0.9182; neighbours 1 S at 1.47 Å, 1 Sc at 2.12 Å, 1 Na at 2.63 Å
O ×4 at 0.1792 0.3148 0.9168; neighbours 1 S at 1.47 Å, 1 Sc at 2.14 Å, 1 Na at 2.49 Å
O ×4 at 0.0740 0.5755 0.9197; neighbours 1 P at 1.53 Å, 1 Sc at 2.05 Å, 1 Na at 2.36 Å
O ×4 at 0.2492 0.8886 0.0813; neighbours 1 S at 1.46 Å, 1 Sc at 2.18 Å, 1 Na at 2.59 Å
O ×4 at 0.3224 0.1791 0.0820; neighbours 1 P at 1.53 Å, 1 Sc at 2.02 Å, 1 Na at 2.36 Å
O ×4 at 0.4298 0.9153 0.0819; neighbours 1 S at 1.47 Å, 1 Sc at 2.13 Å, 1 Na at 2.53 Å
O ×4 at 0.4175 0.1044 0.2517; neighbours 1 P at 1.53 Å, 1 Sc at 2.02 Å, 1 Na at 2.37 Å
O ×4 at 0.3399 0.8138 0.2517; neighbours 1 S at 1.47 Å, 1 Sc at 2.12 Å, 1 Na at 2.62 Å
O ×4 at 0.2350 0.0724 0.2513; neighbours 1 S at 1.47 Å, 1 Sc at 2.19 Å, 1 Na at 2.48 Å
Volume 245.1 Å³ per formula unit, formation energy -4553 kJ/mol

---

Na2Sc2P2SO12
Space group Cc (No. 9), 76 atoms in the conventional cell
Cell: a = 15.261 Å, b = 8.843 Å, c = 8.951 Å, β = 124.89 °
Na ×4 at 0.8187 0.5630 0.2481; neighbours 8 O at 2.40–3.01 Å
Na ×4 at 0.2314 0.2581 0.4985; neighbours 6 O at 2.32–2.65 Å
Sc ×4 at 0.4015 0.2487 0.9401; neighbours 6 O at 1.99–2.17 Å
Sc ×4 at 0.6045 0.7502 0.0603; neighbours 6 O at 2.01–2.18 Å
P ×4 at 0.9975 0.4554 0.2382; neighbours 4 O at 1.52–1.54 Å
P ×4 at 0.6531 0.4007 0.2649; neighbours 4 O at 1.52–1.54 Å
S ×4 at 0.8532 0.9021 0.2474; neighbours 4 O at 1.46–1.48 Å
O ×4 at 0.8450 0.8581 0.0829; neighbours 1 S at 1.46 Å, 1 Sc at 2.14 Å
O ×4 at 0.9257 0.5418 0.0582; neighbours 1 P at 1.54 Å, 1 Sc at 2.04 Å, 2 Na at 2.46–2.96 Å
O ×4 at 0.0450 0.8414 0.1073; neighbours 1 P at 1.52 Å, 1 Sc at 1.99 Å
O ×4 at 0.1694 0.1326 0.9471; neighbours 1 P at 1.53 Å, 1 Sc at 2.06 Å, 1 Na at 2.41 Å
O ×4 at 0.0522 0.4310 0.8947; neighbours 1 P at 1.53 Å, 1 Sc at 2.01 Å, 1 Na at 3.01 Å
O ×4 at 0.9553 0.1459 0.9106; neighbours 1 S at 1.46 Å, 1 Sc at 2.08 Å
O ×4 at 0.2416 0.1734 0.7568; neighbours 1 P at 1.54 Å, 1 Sc at 2.12 Å, 2 Na at 2.35–2.42 Å
O ×4 at 0.9212 0.6454 0.7548; neighbours 1 P at 1.54 Å, 1 Sc at 2.06 Å, 2 Na at 2.40–2.65 Å
O ×4 at 0.3403 0.4342 0.7472; neighbours 1 S at 1.46 Å, 1 Sc at 2.17 Å, 1 Na at 2.43 Å
O ×4 at 0.7690 0.8249 0.2526; neighbours 1 S at 1.48 Å, 1 Sc at 2.18 Å, 2 Na at 2.44–2.64 Å
O ×4 at 0.0802 0.3592 0.2385; neighbours 1 P at 1.52 Å, 1 Sc at 2.07 Å, 1 Na at 2.32 Å
O ×4 at 0.6625 0.5730 0.2518; neighbours 1 P at 1.54 Å, 1 Sc at 2.11 Å, 2 Na at 2.41–2.45 Å
Volume 247.7 Å³ per formula unit, formation energy -5174 kJ/mol

---

Na5Sc4P5SO24
Space group P1 (No. 1), 117 atoms in the conventional cell
Cell: a = 8.863 Å, b = 8.879 Å, c = 21.961 Å, α = 90.26 °, β = 90.08 °, γ = 119.91 °
Na: neighbours 6 to 9 O at 2.30–3.03 Å
Sc: neighbours 6 O at 1.98–2.23 Å
P: neighbours 4 O at 1.52–1.55 Å
S: neighbours 4 O at 1.45–1.48 Å
O: neighbours 0 to 1 S at 1.45–1.48 Å, 1 Sc at 1.98–2.23 Å, 0 to 1 P at 1.52–1.55 Å, 0 to 3 Na at 2.30–3.03 Å
Volume 499.3 Å³ per formula unit, formation energy -10978 kJ/mol

---

Na3Sc4P3S3O24
Space group P1 (No. 1), 111 atoms in the conventional cell
Cell: a = 8.755 Å, b = 8.767 Å, c = 22.203 Å, α = 90.35 °, β = 90.04 °, γ = 119.95 °
Na: neighbours 6 to 8 O at 2.33–2.76 Å
Sc: neighbours 6 O at 1.94–2.23 Å
P: neighbours 4 O at 1.52–1.54 Å
S: neighbours 4 O at 1.45–1.48 Å
O: neighbours 0 to 1 P at 1.52–1.54 Å, 1 Sc at 1.94–2.23 Å, 0 to 2 Na at 2.33–2.76 Å, 0 to 1 S at 1.45–1.48 Å
Volume 492.2 Å³ per formula unit, formation energy -9732 kJ/mol

---

Na3Sc2Sn2P5SO24
Space group P1 (No. 1), 111 atoms in the conventional cell
Cell: a = 8.703 Å, b = 8.714 Å, c = 22.098 Å, α = 89.81 °, β = 89.95 °, γ = 60.17 °
Na: neighbours 6 to 8 O at 2.31–2.84 Å
Sc: neighbours 6 O at 1.99–2.15 Å
Sn: neighbours 6 O at 1.97–2.15 Å
P: neighbours 4 O at 1.50–1.56 Å
S: neighbours 4 O at 1.44–1.48 Å
O: neighbours 0 to 1 S at 1.44–1.48 Å, 0 to 1 Sn at 1.97–2.15 Å, 0 to 1 P at 1.50–1.56 Å, 0 to 2 Na at 2.31–2.84 Å, 0 to 1 Sc at 1.99–2.15 Å
Volume 484.6 Å³ per formula unit, formation energy -9300 kJ/mol

---

NaSc2Sn2P3S3O24
Space group P1 (No. 1), 105 atoms in the conventional cell
Cell: a = 8.499 Å, b = 8.525 Å, c = 22.591 Å, α = 89.69 °, β = 89.73 °, γ = 60.11 °
Na: neighbours 6 O at 2.30–3.02 Å
Sc: neighbours 6 O at 1.96–2.18 Å
Sn: neighbours 6 O at 1.95–2.12 Å
P: neighbours 4 O at 1.50–1.56 Å
S: neighbours 4 O at 1.44–1.50 Å
O: neighbours 0 to 1 P at 1.50–1.56 Å, 0 to 1 Sn at 1.95–2.12 Å, 0 to 1 Na at 2.30–3.02 Å, 0 to 1 S at 1.44–1.50 Å, 0 to 1 Sc at 1.96–2.18 Å
Volume 473.0 Å³ per formula unit, formation energy -7924 kJ/mol